# Crystal structure (calculated, ±0.03 eV per atom)

### K2NaCl3
Space group I4/mmm (No. 139), 12 atoms in the conventional cell
Cell: a = 4.297 Å, c = 17.982 Å
K ×4 at 0.0000 0.0000 0.3334; neighbours 6 Cl at 3.00–3.14 Å
Na ×2 at 0.0000 0.0000 0.0000; neighbours 6 Cl at 2.86–3.04 Å
Cl ×4 at 0.5000 0.5000 0.3412; neighbours 1 Na at 2.86 Å, 5 K at 3.04–3.14 Å
Cl ×2 at 0.0000 0.0000 0.5000; neighbours 2 K at 3.00 Å, 4 Na at 3.04 Å
Volume 166.0 Å³ per formula unit, formation energy -13.14 eV per formula unit

# Crystal structure (±0.7 kcal/mol per atom)

### KNa4Cl5
Space group I4/mmm (No. 139), 20 atoms in the conventional cell
Cell: a = 4.084 Å, c = 28.494 Å
K ×2 at 0.0000 0.0000 0.0000
Na ×4 at 0.5000 0.5000 0.8960
Na ×4 at 0.0000 0.0000 0.7980
Cl ×4 at 0.5000 0.5000 0.6061
Cl ×2 at 0.5000 0.5000 0.0000
Cl ×4 at 0.5000 0.5000 0.7987
Volume 237.7 Å³ per formula unit, formation energy -492 kcal/mol
Same arrangement of atoms: Mg4CuO5, InPb4Te5, Sn4PbTe5, CdMn4O5